Crystal structures (calculated, from a machine-learned potential, ±0.03 eV per atom)

### FeC4N2O9
Space group P1 (No. 1), 48 atoms in the conventional cell
Cell: a = 7.605 Å, b = 9.985 Å, c = 9.995 Å, α = 60.13 °, β = 86.85 °, γ = 86.59 °
Fe ×1 at 0.9791 0.3920 0.6064; neighbours 6 O at 2.05–2.42 Å
Fe ×1 at 0.0215 0.0065 0.3719; neighbours 6 O at 1.90–2.28 Å
Fe ×1 at 0.9438 0.6274 0.9926; neighbours 6 O at 1.91–2.28 Å
C ×1 at 0.6224 0.3807 0.7860; neighbours 2 O at 1.15 Å
C ×1 at 0.5801 0.9797 0.3766; neighbours 2 O at 1.20–1.37 Å, 1 C at 1.55 Å
C ×1 at 0.5618 0.6761 0.9307; neighbours 2 O at 1.21–1.29 Å, 1 C at 1.55 Å
C ×1 at 0.3258 0.1932 0.6325; neighbours 2 O at 1.15–1.17 Å
C ×1 at 0.4029 0.0710 0.3182; neighbours 2 O at 1.21–1.29 Å, 1 C at 1.55 Å
C ×1 at 0.3848 0.6227 0.0225; neighbours 2 O at 1.20–1.37 Å, 1 C at 1.55 Å
C ×1 at 0.9533 0.6209 0.2932; neighbours 2 O at 1.24–1.26 Å, 1 C at 1.54 Å
C ×1 at 0.9670 0.0945 0.5977; neighbours 2 O at 1.25 Å, 1 C at 1.54 Å
C ×1 at 0.0019 0.3150 0.0818; neighbours 2 O at 1.25 Å, 1 C at 1.55 Å
C ×1 at 0.0065 0.7054 0.3776; neighbours 2 O at 1.24–1.26 Å, 1 C at 1.54 Å
C ×1 at 0.9616 0.9163 0.6838; neighbours 2 O at 1.25 Å, 1 C at 1.54 Å
C ×1 at 0.9887 0.4011 0.9043; neighbours 2 O at 1.25 Å, 1 C at 1.55 Å
N ×1 at 0.6889 0.7300 0.5223; neighbours 1 O at 1.32 Å
N ×1 at 0.2787 0.4878 0.2743; neighbours 1 O at 1.32 Å
N ×1 at 0.6309 0.2985 0.4127
N ×1 at 0.3195 0.6029 0.6921
N ×1 at 0.8033 0.0585 0.0187; neighbours 1 O at 1.10 Å
N ×1 at 0.4968 0.9581 0.0157; neighbours 2 O at 1.23–1.27 Å
O ×1 at 0.6724 0.3881 0.6700; neighbours 1 C at 1.17 Å, 1 Fe at 2.38 Å
O ×1 at 0.7225 0.0355 0.3489; neighbours 1 C at 1.20 Å, 1 Fe at 2.28 Å
O ×1 at 0.6940 0.6128 0.0188; neighbours 1 C at 1.29 Å, 1 Fe at 1.91 Å
O ×1 at 0.2864 0.3077 0.6333; neighbours 1 C at 1.17 Å, 1 Fe at 2.42 Å
O ×1 at 0.2712 0.9833 0.3817; neighbours 1 C at 1.29 Å, 1 Fe at 1.90 Å
O ×1 at 0.2424 0.6457 0.9672; neighbours 1 C at 1.20 Å, 1 Fe at 2.28 Å
O ×1 at 0.5756 0.3733 0.9011; neighbours 1 C at 1.15 Å
O ×1 at 0.5516 0.8254 0.4647; neighbours 1 N at 1.32 Å, 1 C at 1.37 Å
O ×1 at 0.5572 0.7664 0.7939; neighbours 1 C at 1.21 Å
O ×1 at 0.3608 0.0810 0.6290; neighbours 1 C at 1.15 Å
O ×1 at 0.4069 0.2071 0.2248; neighbours 1 C at 1.21 Å
O ×1 at 0.4141 0.5457 0.1778; neighbours 1 N at 1.32 Å, 1 C at 1.37 Å
O ×1 at 0.9104 0.4853 0.3798; neighbours 1 C at 1.24 Å, 1 Fe at 2.06 Å
O ×1 at 0.9920 0.1540 0.4544; neighbours 1 C at 1.26 Å, 1 Fe at 2.01 Å
O ×1 at 0.9970 0.4012 0.1392; neighbours 1 C at 1.25 Å, 1 Fe at 2.02 Å
O ×1 at 0.0500 0.6181 0.5132; neighbours 1 C at 1.24 Å, 1 Fe at 2.06 Å
O ×1 at 0.9747 0.8586 0.5978; neighbours 1 C at 1.25 Å, 1 Fe at 2.01 Å
O ×1 at 0.9657 0.5447 0.8448; neighbours 1 C at 1.25 Å, 1 Fe at 2.02 Å
O ×1 at 0.9626 0.6926 0.1480; neighbours 1 C at 1.26 Å, 1 Fe at 1.97 Å
O ×1 at 0.9524 0.1639 0.6726; neighbours 1 C at 1.25 Å, 1 Fe at 2.05 Å
O ×1 at 0.0122 0.1704 0.1520; neighbours 1 C at 1.25 Å, 1 Fe at 1.98 Å
O ×1 at 0.9982 0.8510 0.3060; neighbours 1 C at 1.26 Å, 1 Fe at 1.98 Å
O ×1 at 0.9491 0.8462 0.8279; neighbours 1 C at 1.25 Å, 1 Fe at 1.98 Å
O ×1 at 0.9967 0.3256 0.8353; neighbours 1 C at 1.25 Å, 1 Fe at 2.05 Å
O ×1 at 0.9142 0.0006 0.9908; neighbours 1 N at 1.10 Å
O ×1 at 0.5446 0.0695 0.8922; neighbours 1 N at 1.23 Å
O ×1 at 0.6058 0.9080 0.1234; neighbours 1 N at 1.27 Å
Volume 218.9 Å³ per formula unit, formation energy -9.97 eV per formula unit

### FeC3N3O2
Space group Cm (No. 8), 36 atoms in the conventional cell
Cell: a = 12.329 Å, b = 7.754 Å, c = 6.885 Å, β = 122.77 °
Fe ×2 at 0.0000 0.0000 0.9991; neighbours 6 N at 2.08 Å
Fe ×2 at 0.5005 0.0000 0.4999; neighbours 6 C at 1.94 Å
C ×4 at 0.5012 0.8143 0.6892; neighbours 1 N at 1.16 Å, 1 Fe at 1.94 Å
C ×2 at 0.6874 0.0000 0.6888; neighbours 1 N at 1.16 Å, 1 Fe at 1.94 Å
C ×4 at 0.4998 0.1858 0.3106; neighbours 1 N at 1.16 Å, 1 Fe at 1.94 Å
C ×2 at 0.3133 0.0000 0.3107; neighbours 1 N at 1.16 Å, 1 Fe at 1.94 Å
N ×4 at 0.5015 0.6959 0.7932; neighbours 1 C at 1.16 Å, 1 Fe at 2.08 Å
N ×2 at 0.7995 0.0000 0.8016; neighbours 1 C at 1.16 Å, 1 Fe at 2.08 Å
N ×4 at 0.4993 0.3041 0.2063; neighbours 1 C at 1.16 Å, 1 Fe at 2.09 Å
N ×2 at 0.2013 0.0000 0.1980; neighbours 1 C at 1.16 Å, 1 Fe at 2.09 Å
O ×4 at 0.7438 0.1452 0.1592; neighbours 1 O at 1.20 Å
O ×4 at 0.7534 0.8545 0.3426; neighbours 1 O at 1.20 Å
Volume 138.4 Å³ per formula unit, formation energy 2.93 eV per formula unit

### Rb2FeC5N6O
Space group P2_12_12_1 (No. 19), 60 atoms in the conventional cell
Cell: a = 5.441 Å, b = 12.162 Å, c = 15.688 Å
Rb ×4 at 0.4396 0.6942 0.3985; neighbours 8 N at 3.01–3.56 Å
Rb ×4 at 0.5259 0.1219 0.6616; neighbours 7 N at 2.97–3.80 Å, 2 O at 3.25–3.71 Å
Fe ×4 at 0.7610 0.5359 0.1137; neighbours 1 N at 1.66 Å, 5 C at 1.92 Å
C ×4 at 0.1024 0.0362 0.9805; neighbours 1 N at 1.17 Å, 1 Fe at 1.92 Å
C ×4 at 0.9706 0.5919 0.2033; neighbours 1 N at 1.17 Å, 1 Fe at 1.93 Å
C ×4 at 0.5946 0.4467 0.1975; neighbours 1 N at 1.17 Å, 1 Fe at 1.93 Å
C ×4 at 0.4803 0.0888 0.8931; neighbours 1 N at 1.16 Å, 1 Fe at 1.93 Å
C ×4 at 0.5217 0.3982 0.5307; neighbours 1 N at 1.16 Å, 1 Fe at 1.93 Å
N ×4 at 0.9406 0.3617 0.6200; neighbours 1 O at 1.13 Å, 1 Fe at 1.66 Å
N ×4 at 0.3988 0.6673 0.6000; neighbours 1 C at 1.16 Å, 4 Rb at 3.01–3.80 Å
N ×4 at 0.9809 0.5785 0.4594; neighbours 1 C at 1.17 Å, 4 Rb at 3.02–3.56 Å
N ×4 at 0.3850 0.3628 0.4805; neighbours 1 C at 1.16 Å, 1 Rb at 2.97 Å
N ×4 at 0.0988 0.6263 0.2565; neighbours 1 C at 1.17 Å, 3 Rb at 3.01–3.47 Å
N ×4 at 0.9911 0.6090 0.7502; neighbours 1 C at 1.17 Å, 3 Rb at 2.97–3.35 Å
O ×4 at 0.9201 0.7937 0.8732; neighbours 1 N at 1.13 Å, 2 Rb at 3.25–3.71 Å
Volume 259.5 Å³ per formula unit, formation energy -0.87 eV per formula unit

### FeC4N3S2O5
Space group P-1 (No. 2), 30 atoms in the conventional cell
Cell: a = 5.832 Å, b = 7.121 Å, c = 11.765 Å, α = 79.56 °, β = 81.05 °, γ = 79.13 °
Fe ×2 at 0.9027 0.6820 0.0123; neighbours 2 N at 1.67 Å, 2 S at 2.23 Å
C ×2 at 0.3692 0.7722 0.3621; neighbours 2 C at 1.21–1.44 Å
C ×2 at 0.3088 0.9214 0.4014; neighbours 1 C at 1.21 Å, 1 N at 1.31 Å
C ×2 at 0.4495 0.6026 0.3071; neighbours 2 O at 1.20–1.37 Å, 1 C at 1.44 Å
C ×2 at 0.1836 0.2318 0.4797; neighbours 1 N at 1.18 Å
S ×2 at 0.7436 0.4164 0.0834; neighbours 1 S at 2.17 Å, 2 Fe at 2.23 Å
S ×2 at 0.8344 0.3470 0.2603; neighbours 2 O at 1.45–1.68 Å, 1 S at 2.17 Å
N ×2 at 0.7188 0.8193 0.9232; neighbours 1 O at 1.16 Å, 1 Fe at 1.67 Å
N ×2 at 0.9566 0.7809 0.1219; neighbours 1 O at 1.16 Å, 1 Fe at 1.67 Å
N ×2 at 0.2407 0.0833 0.4435; neighbours 2 C at 1.18–1.31 Å
O ×2 at 0.6861 0.5467 0.3115; neighbours 1 C at 1.37 Å, 1 S at 1.68 Å
O ×2 at 0.7221 0.1845 0.3180; neighbours 1 S at 1.45 Å
O ×2 at 0.3313 0.5245 0.2620; neighbours 1 C at 1.20 Å
O ×2 at 0.5851 0.9346 0.8737; neighbours 1 N at 1.16 Å
O ×2 at 0.9702 0.8717 0.1918; neighbours 1 N at 1.16 Å
Volume 234.1 Å³ per formula unit, formation energy -0.30 eV per formula unit